## Relaxed crystal structure (calculated, machine-learned potential, ±0.03 eV per atom)

KFe2S2
Space group I4/mmm (No. 139), 10 atoms in the conventional cell
Cell: a = 3.699 Å, c = 13.678 Å
K ×2 at 0.0000 0.0000 0.0000; neighbours 8 S at 3.24 Å
Fe ×4 at 0.5000 0.0000 0.7500; neighbours 4 S at 2.38 Å, 4 Fe at 2.62 Å
S ×4 at 0.0000 0.0000 0.6400; neighbours 4 Fe at 2.38 Å, 4 K at 3.24 Å
Volume 93.6 Å³ per formula unit, formation energy -3.79 eV per formula unit